Relaxed crystal structures (computed, ±5 kJ/mol per atom)

### Dy3Os4Al12
Space group P6_3/mmc (No. 194), 38 atoms in the conventional cell
Cell: a = 8.769 Å, c = 9.493 Å
Dy ×6 at 0.3859 0.1929 0.7500; neighbours 11 Al at 2.93–3.20 Å, 6 Os at 3.35–3.77 Å, 2 Dy at 3.69 Å
Al ×4 at 0.6667 0.3333 0.5170; neighbours 3 Os at 2.54 Å, 6 Al at 2.73–3.00 Å, 3 Dy at 3.07 Å
Al ×12 at 0.3264 0.1632 0.0748; neighbours 3 Os at 2.58–2.65 Å, 6 Al at 2.73–2.99 Å, 3 Dy at 3.12–3.20 Å
Al ×6 at 0.1226 0.5613 0.7500; neighbours 2 Os at 2.55 Å, 8 Al at 2.77–3.00 Å, 2 Dy at 3.03 Å
Al ×2 at 0.0000 0.0000 0.7500; neighbours 2 Os at 2.37 Å, 3 Dy at 2.93 Å, 6 Al at 2.99 Å
Os ×6 at 0.0000 0.5000 0.5000; neighbours 8 Al at 2.54–2.65 Å, 4 Dy at 3.35 Å
Os ×2 at 0.0000 0.0000 0.5000; neighbours 8 Al at 2.37–2.58 Å, 6 Dy at 3.77 Å
Volume 316.1 Å³ per formula unit, formation energy -1114 kJ/mol

---

### Mg3Bi2P2O12
Space group P1 (No. 1), 19 atoms in the conventional cell
Cell: a = 5.176 Å, b = 7.153 Å, c = 7.241 Å, α = 69.54 °, β = 89.16 °, γ = 88.42 °
Mg ×1 at 0.9664 0.0945 0.7862; neighbours 5 O at 1.92–2.03 Å
Mg ×1 at 0.0516 0.6991 0.0848; neighbours 6 O at 2.03–2.30 Å
Mg ×1 at 0.5360 0.9140 0.3248; neighbours 5 O at 1.96–2.08 Å
Bi ×1 at 0.5532 0.4412 0.3216; neighbours 6 O at 2.14–2.74 Å
Bi ×1 at 0.0219 0.6637 0.5457; neighbours 6 O at 2.09–2.71 Å
P ×1 at 0.0080 0.1754 0.2098; neighbours 4 O at 1.51–1.57 Å
P ×1 at 0.4946 0.7848 0.8307; neighbours 4 O at 1.53–1.55 Å
O ×1 at 0.7767 0.6963 0.2964; neighbours 2 Mg at 2.03–2.07 Å, 2 Bi at 2.14–2.16 Å
O ×1 at 0.2901 0.9352 0.8512; neighbours 1 P at 1.53 Å, 2 Mg at 1.97–2.30 Å
O ×1 at 0.8522 0.0489 0.3946; neighbours 1 P at 1.56 Å, 1 Mg at 2.08 Å, 1 Bi at 2.71 Å
O ×1 at 0.4827 0.7680 0.6258; neighbours 1 P at 1.53 Å, 1 Mg at 2.08 Å, 1 Bi at 2.65 Å
O ×1 at 0.2755 0.7109 0.3081; neighbours 2 Mg at 2.03 Å, 2 Bi at 2.09–2.35 Å
O ×1 at 0.9339 0.4004 0.1700; neighbours 1 P at 1.57 Å, 1 Mg at 2.11 Å, 1 Bi at 2.30 Å
O ×1 at 0.7807 0.3424 0.6211; neighbours 1 O at 1.53 Å, 1 Mg at 1.99 Å, 2 Bi at 2.36–2.53 Å
O ×1 at 0.0723 0.3501 0.5799; neighbours 1 O at 1.53 Å, 1 Mg at 2.00 Å, 1 Bi at 2.18 Å
O ×1 at 0.9189 0.1143 0.0419; neighbours 1 P at 1.51 Å, 1 Mg at 1.92 Å
O ×1 at 0.4145 0.5874 0.9919; neighbours 1 P at 1.55 Å, 1 Mg at 2.21 Å, 1 Bi at 2.36 Å
O ×1 at 0.7733 0.8353 0.8667; neighbours 1 P at 1.54 Å, 2 Mg at 2.03–2.10 Å
O ×1 at 0.2973 0.1446 0.2476; neighbours 1 P at 1.52 Å, 1 Mg at 1.96 Å, 1 Bi at 2.74 Å
Volume 251.1 Å³ per formula unit, formation energy -4160 kJ/mol

---

### Ag2CdSnS4
Space group Pm (No. 6), 8 atoms in the conventional cell
Cell: a = 6.725 Å, b = 3.958 Å, c = 7.296 Å, β = 90.76 °
Cd ×1 at 0.1059 0.5000 0.8274; neighbours 4 S at 2.44–2.59 Å
Ag ×1 at 0.1350 0.0000 0.3324; neighbours 4 S at 2.47–2.57 Å
Ag ×1 at 0.6521 0.0000 0.6927; neighbours 4 S at 2.45–2.79 Å
Sn ×1 at 0.6353 0.5000 0.1540; neighbours 4 S at 2.36–2.50 Å
S ×1 at 0.5170 0.0000 0.3302; neighbours 2 Sn at 2.50 Å, 2 Ag at 2.57–2.79 Å
S ×1 at 0.4903 0.5000 0.8577; neighbours 1 Sn at 2.36 Å, 2 Ag at 2.57 Å, 1 Cd at 2.59 Å
S ×1 at 0.0135 0.0000 0.6497; neighbours 2 Cd at 2.44 Å, 2 Ag at 2.45 Å
S ×1 at 0.9862 0.5000 0.1559; neighbours 1 Sn at 2.36 Å, 1 Cd at 2.54 Å, 2 Ag at 2.56 Å
Volume 194.2 Å³ per formula unit, formation energy -297 kJ/mol

---

### H4NClO5
Space group Pna2_1 (No. 33), 88 atoms in the conventional cell
Cell: a = 15.515 Å, b = 7.061 Å, c = 7.379 Å
H ×4 at 0.9800 0.2470 0.5889; neighbours 1 N at 1.03 Å
H ×4 at 0.0564 0.0874 0.5475; neighbours 1 N at 1.02 Å
H ×4 at 0.0041 0.1874 0.3727; neighbours 1 N at 1.03 Å
H ×4 at 0.9349 0.5396 0.9540; neighbours 1 O at 0.98 Å
H ×4 at 0.2236 0.2862 0.4256; neighbours 1 N at 1.03 Å
H ×4 at 0.2638 0.3591 0.2234; neighbours 1 N at 1.03 Å
H ×4 at 0.2976 0.4580 0.4140; neighbours 1 N at 1.02 Å
H ×4 at 0.6744 0.9116 0.8238; neighbours 1 O at 0.98 Å
N ×4 at 0.0282 0.2093 0.5011; neighbours 3 H at 1.02 Å, 1 O at 1.40 Å
N ×4 at 0.2771 0.3337 0.3575; neighbours 3 H at 1.02 Å, 1 O at 1.40 Å
Cl ×4 at 0.8161 0.1430 0.8530; neighbours 4 O at 1.43–1.45 Å
Cl ×4 at 0.5615 0.2436 0.9940; neighbours 4 O at 1.43–1.45 Å
O ×4 at 0.8141 0.0123 0.0049; neighbours 1 Cl at 1.45 Å
O ×4 at 0.7434 0.1026 0.7367; neighbours 1 Cl at 1.45 Å
O ×4 at 0.8107 0.3332 0.9193; neighbours 1 Cl at 1.43 Å
O ×4 at 0.8945 0.1147 0.7543; neighbours 1 Cl at 1.43 Å
O ×4 at 0.5302 0.0918 0.8797; neighbours 1 Cl at 1.45 Å
O ×4 at 0.5864 0.4006 0.8806; neighbours 1 Cl at 1.44 Å
O ×4 at 0.6335 0.1787 0.0975; neighbours 1 Cl at 1.43 Å
O ×4 at 0.4928 0.3024 0.1137; neighbours 1 Cl at 1.45 Å
O ×4 at 0.0936 0.3456 0.4974; neighbours 1 H at 0.98 Å, 1 N at 1.40 Å
O ×4 at 0.3462 0.2079 0.3750; neighbours 1 H at 0.98 Å, 1 N at 1.40 Å
Volume 101.1 Å³ per formula unit, formation energy -365 kJ/mol